## Crystal structure (computed, ±0.03 eV per atom)

WTe2
Space group P-6m2 (No. 187), 9 atoms in the conventional cell
Cell: a = 3.510 Å, c = 30.695 Å
Te ×2 at 0.6667 0.3333 0.0589; neighbours 3 W at 2.72 Å
Te ×2 at 0.0000 0.0000 0.7127; neighbours 3 W at 2.71 Å
Te ×2 at 0.0000 0.0000 0.1695; neighbours 3 W at 2.72 Å
W ×2 at 0.6667 0.3333 0.7716; neighbours 6 Te at 2.71 Å, 6 W at 3.51 Å
W ×1 at 0.0000 0.0000 0.0000; neighbours 6 Te at 2.72 Å, 6 W at 3.51 Å
Volume 109.1 Å³ per formula unit, formation energy -0.32 eV per formula unit
Same arrangement of atoms: MoTe2